Relaxed crystal structures (calculated, ±1.5 kcal/mol per atom)

UCo5Si3
Space group P6_3/m (No. 176), 54 atoms in the conventional cell
Cell: a = 14.636 Å, c = 3.694 Å
U ×6 at 0.1007 0.7100 0.7500
Co ×6 at 0.2245 0.5725 0.7500
Co ×6 at 0.9252 0.4645 0.7500
Co ×6 at 0.2237 0.9557 0.7500
Co ×6 at 0.4142 0.2649 0.7500
Co ×6 at 0.0314 0.9027 0.7500
Si ×6 at 0.7612 0.3181 0.7500
Si ×6 at 0.2463 0.1202 0.7500
Si ×6 at 0.3705 0.9386 0.7500
Volume 114.2 Å³ per formula unit, formation energy -109 kcal/mol

U3Co2Si7
Space group Cmmm (No. 65), 24 atoms in the conventional cell
Cell: a = 3.974 Å, b = 24.281 Å, c = 4.005 Å
U ×4 at 0.0000 0.6846 0.5000
U ×2 at 0.0000 0.0000 0.0000
Co ×4 at 0.0000 0.8716 0.0000
Si ×2 at 0.0000 0.5000 0.5000
Si ×4 at 0.0000 0.5868 0.0000
Si ×4 at 0.0000 0.9127 0.5000
Si ×4 at 0.0000 0.7778 0.0000
Volume 193.2 Å³ per formula unit, formation energy -158 kcal/mol

U6Co30Si19
Space group P6_3/m (No. 176), 110 atoms in the conventional cell
Cell: a = 20.900 Å, c = 3.667 Å
U ×6 at 0.0372 0.2634 0.7500
U ×6 at 0.1341 0.6154 0.7500
Co ×6 at 0.1008 0.7080 0.2500
Co ×6 at 0.1412 0.1958 0.7500
Co ×6 at 0.3571 0.3533 0.7500
Co ×6 at 0.9239 0.0108 0.2500
Co ×6 at 0.5941 0.7986 0.7500
Co ×6 at 0.1574 0.2947 0.2500
Co ×6 at 0.6594 0.1047 0.2500
Co ×6 at 0.7559 0.4540 0.2500
Co ×6 at 0.0412 0.4916 0.2500
Co ×6 at 0.6465 0.3918 0.7500
Si ×6 at 0.9342 0.8283 0.7500
Si ×6 at 0.7396 0.1243 0.7500
Si ×6 at 0.9852 0.4147 0.7500
Si ×2 at 0.6667 0.3333 0.2500
Si ×6 at 0.2641 0.4858 0.2500
Si ×6 at 0.5251 0.3613 0.7500
Si ×6 at 0.7654 0.6835 0.2500
Volume 693.7 Å³ per formula unit, formation energy -705 kcal/mol

VCoSi
Space group Pnma (No. 62), 12 atoms in the conventional cell
Cell: a = 5.970 Å, b = 3.546 Å, c = 6.826 Å
V ×4 at 0.9752 0.7500 0.6766
Co ×4 at 0.1430 0.2500 0.9392
Si ×4 at 0.2679 0.2500 0.6246
Volume 36.1 Å³ per formula unit, formation energy -39 kcal/mol

VCoSi
Space group Amm2 (No. 38), 24 atoms in the conventional cell
Cell: a = 7.340 Å, b = 4.754 Å, c = 8.093 Å
V ×4 at 0.3155 0.5000 0.8334
V ×4 at 0.1809 0.5000 0.1634
Co ×4 at 0.2410 0.5000 0.4971
Co ×4 at 0.5000 0.7455 0.0917
Si ×2 at 0.5000 0.5000 0.3343
Si ×4 at 0.0000 0.2555 0.9133
Si ×2 at 0.0000 0.5000 0.6682
Volume 35.3 Å³ per formula unit, formation energy -25 kcal/mol

VCo2Si
Space group Fm-3m (No. 225), 16 atoms in the conventional cell
Cell: a = 5.662 Å
V ×4 at 0.0000 0.5000 0.5000
Co ×8 at 0.2500 0.2500 0.7500
Si ×4 at 0.0000 0.0000 0.5000
Volume 45.4 Å³ per formula unit, formation energy -36 kcal/mol
Same arrangement of atoms: Ta2VOs, VCo2Zn, Zr2TcPt, ScTc2Re


Relaxed crystal structures (±0.05 eV per atom)

### Y2CoSi2
Space group C2/m (No. 12), 20 atoms in the conventional cell
Cell: a = 10.416 Å, b = 4.121 Å, c = 9.947 Å, β = 118.88 °
Y ×4 at 1.0000 0.0000 0.3275; neighbours 7 Si at 2.86–3.29 Å, 4 Co at 2.94–3.10 Å, 7 Y at 3.43–4.12 Å
Y ×4 at 0.6869 0.5000 0.1078; neighbours 6 Si at 2.85–3.11 Å, 2 Co at 3.23 Å, 9 Y at 3.42–4.12 Å
Co ×4 at 0.2724 0.0000 0.6238; neighbours 4 Si at 2.35–2.52 Å, 6 Y at 2.94–3.23 Å, 2 Co at 3.07 Å
Si ×4 at 0.8518 0.5000 0.4348; neighbours 3 Co at 2.35–2.39 Å, 6 Y at 2.85–3.29 Å
Si ×4 at 0.9923 0.5000 0.1237; neighbours 1 Co at 2.52 Å, 1 Si at 2.54 Å, 7 Y at 2.86–3.11 Å
Volume 93.5 Å³ per formula unit, formation energy -4.13 eV per formula unit

### YCoSi2
Space group Cmcm (No. 63), 16 atoms in the conventional cell
Cell: a = 4.017 Å, b = 16.253 Å, c = 3.945 Å
Y ×4 at 0.0000 0.1081 0.7500; neighbours 10 Si at 3.01–3.17 Å, 5 Co at 3.04–3.47 Å, 6 Y at 3.94–4.03 Å
Co ×4 at 0.0000 0.3213 0.7500; neighbours 5 Si at 2.21–2.32 Å, 5 Y at 3.04–3.47 Å
Si ×4 at 0.0000 0.4575 0.7500; neighbours 1 Co at 2.21 Å, 2 Si at 2.41 Å, 6 Y at 3.01–3.17 Å
Si ×4 at 0.5000 0.2503 0.7500; neighbours 4 Co at 2.29–2.32 Å, 4 Y at 3.03–3.06 Å
Volume 64.4 Å³ per formula unit, formation energy -3.14 eV per formula unit

### Y2Co3Si5
Space group C2/c (No. 15), 40 atoms in the conventional cell
Cell: a = 10.724 Å, b = 11.391 Å, c = 5.474 Å, β = 118.59 °
Y ×8 at 0.7665 0.6358 0.7638; neighbours 10 Si at 2.85–3.15 Å, 7 Co at 2.94–3.38 Å, 4 Y at 3.78–4.13 Å
Co ×8 at 0.0984 0.3613 0.6263; neighbours 5 Si at 2.25–2.36 Å, 5 Y at 2.94–3.38 Å, 1 Co at 3.00 Å
Co ×4 at 0.0000 0.0034 0.7500; neighbours 6 Si at 2.34–2.64 Å, 2 Co at 2.74 Å, 4 Y at 3.20–3.30 Å
Si ×8 at 0.3359 0.4002 0.8337; neighbours 3 Co at 2.28–2.38 Å, 2 Si at 2.48–2.50 Å, 4 Y at 2.85–3.08 Å
Si ×4 at 0.0000 0.2139 0.7500; neighbours 3 Co at 2.25–2.40 Å, 2 Si at 2.48 Å, 4 Y at 2.96–3.15 Å
Si ×4 at 0.0000 0.5113 0.7500; neighbours 4 Co at 2.28–2.32 Å, 4 Y at 2.91–3.13 Å
Si ×4 at 0.0000 0.7713 0.7500; neighbours 3 Co at 2.36–2.64 Å, 2 Si at 2.50 Å, 4 Y at 2.97–3.08 Å
Volume 146.8 Å³ per formula unit, formation energy -7.64 eV per formula unit

### YCo9Si4
Space group I4/mcm (No. 140), 56 atoms in the conventional cell
Cell: a = 7.680 Å, c = 11.436 Å
Y ×4 at 0.5000 0.5000 0.2500; neighbours 16 Co at 3.11–3.28 Å, 8 Si at 3.21 Å
Co ×16 at 0.6979 0.5706 0.5000; neighbours 7 Co at 2.28–3.23 Å, 4 Si at 2.46–2.53 Å, 2 Y at 3.28 Å
Co ×16 at 0.6313 0.1313 0.3195; neighbours 4 Si at 2.28–2.41 Å, 7 Co at 2.49–3.03 Å, 2 Y at 3.11 Å
Co ×4 at 0.5000 0.0000 0.0000; neighbours 4 Si at 2.30 Å, 8 Co at 2.38–2.51 Å
Si ×16 at 0.1679 0.6679 0.3773; neighbours 9 Co at 2.28–2.53 Å, 2 Y at 3.21 Å
Volume 168.6 Å³ per formula unit, formation energy -6.30 eV per formula unit

### Y2Co3Si
Space group R-3m (No. 166), 18 atoms in the conventional cell
Cell: a = 5.244 Å, c = 11.678 Å
Y ×6 at 0.3333 0.6667 0.0401; neighbours 9 Co at 2.85–3.01 Å, 4 Y at 2.96–3.17 Å, 3 Si at 3.06 Å
Co ×9 at 0.3333 0.1667 0.1667; neighbours 2 Si at 2.47 Å, 4 Co at 2.62 Å, 6 Y at 2.85–3.01 Å
Si ×3 at 0.0000 0.0000 0.0000; neighbours 6 Co at 2.47 Å, 6 Y at 3.06 Å
Volume 92.7 Å³ per formula unit, formation energy -2.52 eV per formula unit

### Y2Co3Si5
Space group Ibam (No. 72), 40 atoms in the conventional cell
Cell: a = 9.487 Å, b = 11.284 Å, c = 5.498 Å
Y ×8 at 0.2332 0.3655 0.5000; neighbours 10 Si at 2.83–3.07 Å, 7 Co at 2.98–3.31 Å, 4 Y at 3.80–4.10 Å
Co ×4 at 0.5000 0.5000 0.7500; neighbours 6 Si at 2.34–2.53 Å, 2 Co at 2.75 Å, 4 Y at 3.26 Å
Co ×8 at 0.1061 0.3612 0.0000; neighbours 5 Si at 2.25–2.31 Å, 5 Y at 2.98–3.31 Å, 2 Co at 3.41 Å
Si ×8 at 0.6607 0.6002 0.0000; neighbours 3 Co at 2.25–2.34 Å, 2 Si at 2.49 Å, 4 Y at 2.83–3.07 Å
Si ×8 at 0.0000 0.7757 0.7500; neighbours 3 Co at 2.30–2.53 Å, 2 Si at 2.49 Å, 4 Y at 3.05 Å
Si ×4 at 0.0000 0.5000 0.7500; neighbours 4 Co at 2.31 Å, 4 Y at 3.01 Å
Volume 147.1 Å³ per formula unit, formation energy -7.58 eV per formula unit

### YbCo2Si2
Space group I4/mmm (No. 139), 10 atoms in the conventional cell
Cell: a = 3.847 Å, c = 9.696 Å
Yb ×2 at 0.5000 0.5000 0.5000; neighbours 10 Si at 2.98–3.62 Å, 8 Co at 3.09 Å, 4 Yb at 3.85 Å
Co ×4 at 0.5000 0.0000 0.7500; neighbours 4 Si at 2.27 Å, 4 Co at 2.72 Å, 4 Yb at 3.09 Å
Si ×4 at 0.0000 0.0000 0.6262; neighbours 4 Co at 2.27 Å, 1 Si at 2.45 Å, 5 Yb at 2.98–3.62 Å
Volume 71.8 Å³ per formula unit, formation energy -3.39 eV per formula unit

### ZrCo2Si2
Space group I4/mmm (No. 139), 10 atoms in the conventional cell
Cell: a = 3.733 Å, c = 9.632 Å
Zr ×2 at 0.5000 0.5000 0.5000; neighbours 8 Si at 2.89 Å, 8 Co at 3.05 Å, 4 Zr at 3.73 Å
Co ×4 at 0.5000 0.0000 0.7500; neighbours 4 Si at 2.24 Å, 4 Co at 2.64 Å, 4 Zr at 3.05 Å
Si ×4 at 0.5000 0.5000 0.8787; neighbours 4 Co at 2.24 Å, 1 Si at 2.34 Å, 4 Zr at 2.89 Å
Volume 67.1 Å³ per formula unit, formation energy -3.96 eV per formula unit